Crystal structures of Mg6LaCd (calculated, ±1.2 kcal/mol)

A) Pm, 199.0 Å³ per formula unit, energy above the lowest 0.2 kcal/mol
   La: 12 Mg at 3.20–4.11 Å, 2 Cd at 3.31 Å, 2 La at 4.98 Å
   Mg: 2 Cd at 3.00 Å, 8 Mg at 3.10–3.37 Å, 2 La at 3.61–4.11 Å
   Mg: 7 Mg at 3.06–3.44 Å, 2 La at 3.25–3.34 Å, 2 Cd at 3.28 Å
   Mg: 9 Mg at 2.98–3.31 Å, 2 La at 3.20–3.36 Å
   Mg: 8 Mg at 3.10–3.31 Å, 1 Cd at 3.13 Å, 2 La at 3.41 Å
   Mg: 6 Mg at 2.98–3.31 Å, 2 Cd at 3.22–3.38 Å, 2 La at 3.34 Å
   Mg: 2 Cd at 3.24–3.30 Å, 8 Mg at 3.25–3.44 Å, 2 La at 3.54 Å
   Cd: 9 Mg at 3.00–3.38 Å, 2 La at 3.31 Å
B) Pm, 199.9 Å³ per formula unit, energy above the lowest 0.0 kcal/mol
   La: 2 Cd at 3.18–3.38 Å, 12 Mg at 3.29–4.20 Å, 2 La at 5.00 Å
   Mg: 1 Cd at 2.98 Å, 6 Mg at 3.13–3.37 Å, 2 La at 3.29–3.35 Å
   Mg: 8 Mg at 3.05–3.37 Å, 2 Cd at 3.22–3.43 Å, 2 La at 3.65–4.20 Å
   Mg: 2 Cd at 2.89 Å, 7 Mg at 3.18–3.34 Å, 2 La at 3.34 Å
   Mg: 7 Mg at 3.16–3.32 Å, 2 Cd at 3.28 Å, 2 La at 3.41 Å
   Mg: 9 Mg at 3.05–3.32 Å, 2 La at 3.34 Å
   Mg: 7 Mg at 3.20–3.34 Å, 2 Cd at 3.37 Å, 2 La at 3.51 Å
   Cd: 9 Mg at 2.89–3.43 Å, 2 La at 3.18–3.38 Å

Crystal structures of Mg6LaCo (±5 kJ/mol)

a) Amm2, 187.6 Å³ per formula unit, energy above the lowest 0.0 kJ/mol; a = 4.908 Å, b = 5.851 Å, c = 13.069 Å
   La (0.500, 0.500, 0.197): 2 Co at 3.09 Å, 14 Mg at 3.27–3.98 Å, 2 La at 4.91 Å
   Mg (0.500, 0.250, 0.443): 1 Co at 2.75 Å, 6 Mg at 2.93–3.05 Å, 2 La at 3.53–3.63 Å
   Mg (0.000, 0.757, 0.077): 6 Mg at 2.84–3.15 Å, 2 Co at 2.89 Å, 2 La at 3.28 Å
   Mg (0.000, 0.000, 0.283): 4 Mg at 3.05–3.10 Å, 2 Co at 3.24 Å, 4 La at 3.98 Å
   Mg (0.000, 0.500, 0.361): 8 Mg at 3.05–3.15 Å, 2 La at 3.27 Å
   Co (0.500, 0.000, 0.120): 8 Mg at 2.75–3.24 Å, 2 La at 3.09 Å

b) Amm2, 186.0 Å³ per formula unit, energy above the lowest 6.9 kJ/mol; a = 4.675 Å, b = 6.155 Å, c = 12.931 Å
   La (0.000, 0.000, 0.714): 2 Co at 3.12 Å, 14 Mg at 3.15–4.04 Å, 2 La at 4.68 Å
   Mg (0.500, 0.248, 0.556): 1 Co at 2.83 Å, 6 Mg at 2.87–3.11 Å, 2 La at 3.46 Å
   Mg (0.500, 0.500, 0.806): 6 Mg at 3.18–3.22 Å, 2 Co at 3.20 Å, 4 La at 4.04 Å
   Mg (0.000, 0.753, 0.928): 7 Mg at 2.87–3.22 Å, 2 Co at 2.88 Å, 2 La at 3.15–4.02 Å
   Mg (0.000, 0.500, 0.639): 8 Mg at 3.00–3.18 Å, 2 La at 3.23 Å
   Co (0.500, 0.000, 0.873): 8 Mg at 2.83–3.20 Å, 2 La at 3.12 Å

Crystal structures of Mg6LaCu (±1.2 kcal/mol)

a) Amm2, 191.9 Å³ per formula unit, relative energy 0.0 kcal/mol; a = 4.875 Å, b = 5.923 Å, c = 13.291 Å
   La (0.000, 0.500, 0.202): 2 Cu at 3.20 Å, 14 Mg at 3.25–3.99 Å, 2 La at 4.87 Å
   Mg (0.000, 0.246, 0.441): 1 Cu at 2.71 Å, 8 Mg at 2.92–3.51 Å, 2 La at 3.51–3.76 Å
   Mg (0.500, 0.754, 0.077): 2 Cu at 2.87 Å, 6 Mg at 2.91–3.19 Å, 2 La at 3.31 Å
   Mg (0.500, 0.000, 0.286): 8 Mg at 3.13–3.51 Å, 2 Cu at 3.37 Å, 4 La at 3.99 Å
   Mg (0.500, 0.500, 0.364): 8 Mg at 3.04–3.19 Å, 2 La at 3.25 Å
   Cu (0.000, 0.000, 0.111): 8 Mg at 2.71–3.37 Å, 2 La at 3.20 Å
b) Amm2, 188.7 Å³ per formula unit, relative energy 3.2 kcal/mol; a = 4.841 Å, b = 6.217 Å, c = 12.541 Å
   La (0.500, 0.500, 0.203): 14 Mg at 3.20–4.13 Å, 2 Cu at 3.23 Å, 2 La at 4.84 Å
   Mg (0.000, 0.748, 0.060): 1 Cu at 2.82 Å, 7 Mg at 2.93–3.42 Å, 2 La at 3.38 Å
   Mg (0.000, 0.000, 0.302): 8 Mg at 3.15–3.42 Å, 2 Cu at 3.23 Å, 4 La at 4.13 Å
   Mg (0.500, 0.248, 0.429): 7 Mg at 2.93–3.28 Å, 2 Cu at 2.96 Å, 2 La at 3.24–3.77 Å
   Mg (0.500, 0.000, 0.142): 8 Mg at 3.06–3.15 Å, 2 La at 3.20 Å
   Cu (0.000, 0.500, 0.374): 8 Mg at 2.82–3.23 Å, 2 La at 3.23 Å